Relaxed crystal structure (calculated, ±3 kJ/mol per atom)

CdV2O6
Space group C2/m (No. 12), 18 atoms in the conventional cell
Cell: a = 9.717 Å, b = 3.610 Å, c = 7.011 Å, β = 104.30 °
V ×4 at 0.2290 0.0000 0.1707; neighbours 5 O at 1.63–1.98 Å
Cd ×2 at 0.5000 0.5000 0.5000; neighbours 6 O at 2.23–2.31 Å
O ×4 at 0.0741 0.0000 0.2230; neighbours 1 V at 1.63 Å, 1 Cd at 2.23 Å
O ×4 at 0.2544 0.0000 0.8985; neighbours 3 V at 1.89–1.98 Å
O ×4 at 0.3562 0.0000 0.3831; neighbours 1 V at 1.68 Å, 2 Cd at 2.31 Å
Volume 119.1 Å³ per formula unit, formation energy -1896 kJ/mol